# Relaxed crystal structure (computed, ±0.05 eV/atom)

Sr3Rh2N4
Space group Pnna (No. 52), 36 atoms in the conventional cell
Cell: a = 6.319 Å, b = 10.164 Å, c = 8.902 Å
Sr ×8 at 0.6228 0.1552 0.9186
Sr ×4 at 0.7500 0.5000 0.9113
Rh ×4 at 0.7500 0.5000 0.2471
Rh ×4 at 0.6788 0.2500 0.2500
N ×8 at 0.9204 0.3567 0.1568
N ×8 at 0.4726 0.4016 0.3073
Volume 142.9 Å³ per formula unit, formation energy -0.230 eV/atom